CoPuH24C4N6O13 polymorphs (calculated, ±7 meV/atom)

A) P-1, 478.5 Å³ per formula unit, relative energy 56 meV/atom
   Pu: 7 O at 1.81–2.62 Å
   Co: 6 N at 2.15–2.20 Å
   H: 0 to 1 O at 0.97 Å, 0 to 1 N at 1.01 Å
   C: 2 O at 1.16–1.28 Å, 0 to 1 C at 1.55 Å
   N: 3 H at 1.01 Å, 1 Co at 2.15–2.20 Å
   O: 0 to 1 Pu at 1.81–2.62 Å, 0 to 1 C at 1.16–1.28 Å, 0 to 2 H at 0.97 Å
B) P-1, 441.7 Å³ per formula unit, relative energy 0 meV/atom
   Pu: 7 O at 1.82–2.50 Å
   Co: 6 N at 1.95 Å
   H: 0 to 1 O at 0.97 Å, 0 to 1 N at 1.02 Å
   C: 2 O at 1.22–1.29 Å, 1 C at 1.55 Å
   N: 3 H at 1.02 Å, 1 Co at 1.95 Å
   O: 0 to 2 Pu at 1.82–2.50 Å, 0 to 1 C at 1.22–1.29 Å, 0 to 2 H at 0.97 Å